Relaxed crystal structures (calculated, ±6 kJ/mol per atom)

Th2Au
Space group I4/mcm (No. 140), 12 atoms in the conventional cell
Cell: a = 7.439 Å, c = 5.932 Å
Th ×8 at 0.8410 0.3410 0.5000; neighbours 4 Au at 3.17 Å, 11 Th at 3.34–3.96 Å
Au ×4 at 0.5000 0.5000 0.7500; neighbours 2 Au at 2.97 Å, 8 Th at 3.17 Å
Volume 82.1 Å³ per formula unit, formation energy -127 kJ/mol

---

ThAu2Zn
Space group Fm-3m (No. 225), 16 atoms in the conventional cell
Cell: a = 6.935 Å
Th ×4 at 0.0000 0.0000 0.0000; neighbours 8 Au at 3.00 Å, 6 Zn at 3.47 Å, 12 Th at 4.90 Å
Zn ×4 at 0.0000 0.5000 0.0000; neighbours 8 Au at 3.00 Å, 6 Th at 3.47 Å
Au ×8 at 0.2500 0.2500 0.2500; neighbours 4 Zn at 3.00 Å, 4 Th at 3.00 Å
Volume 83.4 Å³ per formula unit, formation energy -198 kJ/mol

---

TiAu
Space group Pmma (No. 51), 4 atoms in the conventional cell
Cell: a = 4.629 Å, b = 2.885 Å, c = 4.919 Å
Ti ×2 at 0.2500 0.0000 0.3112; neighbours 8 Au at 2.80–2.89 Å, 6 Ti at 2.89–3.84 Å
Au ×2 at 0.2500 0.5000 0.8203; neighbours 8 Ti at 2.80–2.89 Å, 4 Au at 2.89–2.91 Å
Volume 32.8 Å³ per formula unit, formation energy -74 kJ/mol

---

TiAu
Space group P4/nmm (No. 129), 4 atoms in the conventional cell, origin choice 2
Cell: a = 3.310 Å, c = 6.035 Å
Ti ×2 at 0.7500 0.7500 0.8626; neighbours 6 Au at 2.71–3.03 Å, 8 Ti at 2.87–3.31 Å
Au ×2 at 0.7500 0.7500 0.3648; neighbours 6 Ti at 2.71–3.03 Å, 8 Au at 2.85–3.31 Å
Volume 33.1 Å³ per formula unit, formation energy -86 kJ/mol

---

TiAu
Space group P-6m2 (No. 187), 2 atoms in the conventional cell
Cell: a = 2.904 Å, c = 4.567 Å
Ti ×1 at 0.0000 0.0000 0.0000; neighbours 6 Au at 2.83 Å, 6 Ti at 2.90 Å
Au ×1 at 0.3333 0.6667 0.5000; neighbours 6 Ti at 2.83 Å, 6 Au at 2.90 Å
Volume 33.3 Å³ per formula unit, formation energy -26 kJ/mol

---

Ti3Au
Space group Pm-3n (No. 223), 8 atoms in the conventional cell
Cell: a = 5.081 Å
Ti ×6 at 0.0000 0.7500 0.5000; neighbours 10 Ti at 2.54–3.11 Å, 4 Au at 2.84 Å
Au ×2 at 0.0000 0.0000 0.0000; neighbours 12 Ti at 2.84 Å
Volume 65.6 Å³ per formula unit, formation energy -134 kJ/mol

---

TiAu2
Space group I4/mmm (No. 139), 6 atoms in the conventional cell
Cell: a = 3.413 Å, c = 8.449 Å
Ti ×2 at 0.5000 0.5000 0.5000; neighbours 10 Au at 2.79–2.83 Å, 4 Ti at 3.41 Å
Au ×4 at 0.0000 0.0000 0.6653; neighbours 5 Ti at 2.79–2.83 Å, 5 Au at 2.79 Å
Volume 49.2 Å³ per formula unit, formation energy -131 kJ/mol

---

Au3Tl
Space group I4/mmm (No. 139), 8 atoms in the conventional cell
Cell: a = 4.113 Å, c = 8.675 Å
Tl ×2 at 0.5000 0.5000 0.5000; neighbours 12 Au at 2.91–2.99 Å
Au ×4 at 0.5000 0.0000 0.7500; neighbours 8 Au at 2.91–2.99 Å, 4 Tl at 2.99 Å
Au ×2 at 0.5000 0.5000 0.0000; neighbours 4 Tl at 2.91 Å, 8 Au at 2.99 Å
Volume 73.4 Å³ per formula unit, formation energy 33 kJ/mol